## Crystal structures (computed, from a machine-learned potential, ±1.2 kcal/mol per atom)

Li6Cu8Al13
Space group P4/mbm (No. 127), 54 atoms in the conventional cell
Cell: a = 12.659 Å, c = 4.939 Å
Li ×4 at 0.0827 0.5827 0.0000
Li ×4 at 0.7146 0.2146 0.5000
Li ×4 at 0.1425 0.6425 0.5000
Al ×8 at 0.5937 0.6167 0.5000
Al ×8 at 0.6511 0.6949 0.0000
Al ×4 at 0.5726 0.0726 0.5000
Al ×4 at 0.6396 0.1396 0.0000
Al ×2 at 0.5000 0.5000 0.0000
Cu ×16 at 0.7418 0.5230 0.2508
Volume 395.7 Å³ per formula unit, formation energy −121 kcal/mol

---

LiCu2Al2O6
Space group Cm (No. 8), 22 atoms in the conventional cell
Cell: a = 5.132 Å, b = 3.037 Å, c = 13.049 Å, β = 92.71 °
Li ×2 at 0.1201 0.5000 0.8545
Al ×2 at 0.5460 0.5000 0.4747
Al ×2 at 0.4926 0.5000 0.0360
Cu ×2 at 0.1881 0.5000 0.2554
Cu ×2 at 0.7589 0.5000 0.6878
O ×2 at 0.8915 0.5000 0.5511
O ×2 at 0.1678 0.5000 0.1061
O ×2 at 0.2049 0.5000 0.4092
O ×2 at 0.8142 0.5000 0.9624
O ×2 at 0.4515 0.5000 0.7605
O ×2 at 0.5283 0.5000 0.2596
Volume 101.6 Å³ per formula unit, formation energy −493 kcal/mol

---

LuCu4Al8
Space group I4/mmm (No. 139), 26 atoms in the conventional cell
Cell: a = 8.730 Å, c = 5.098 Å
Lu ×2 at 0.5000 0.5000 0.5000
Al ×8 at 0.3469 0.0000 0.0000
Al ×8 at 0.7825 0.0000 0.5000
Cu ×8 at 0.7500 0.7500 0.2500
Volume 194.3 Å³ per formula unit, formation energy −87 kcal/mol
Same arrangement of atoms: UMn4Al8, SmCu4Al8, EuAg4In8, ErFe4Al8

---

LuCu2Al
Space group Fm-3m (No. 225), 16 atoms in the conventional cell
Cell: a = 6.325 Å
Lu ×4 at 0.5000 0.0000 0.0000
Al ×4 at 0.0000 0.0000 0.0000
Cu ×8 at 0.2500 0.7500 0.7500
Volume 63.3 Å³ per formula unit, formation energy −34 kcal/mol
Same arrangement of atoms: SmPd2Sn

---

Mg6CuAl
Space group Amm2 (No. 38), 16 atoms in the conventional cell
Cell: a = 4.870 Å, b = 6.196 Å, c = 10.486 Å
Mg ×4 at 0.5000 0.7504 0.0854
Mg ×4 at 0.0000 0.7437 0.9125
Mg ×2 at 0.0000 0.5000 0.1685
Mg ×2 at 0.0000 0.5000 0.6715
Al ×2 at 0.5000 0.5000 0.3336
Cu ×2 at 0.5000 0.5000 0.8311
Volume 158.2 Å³ per formula unit, formation energy 8 kcal/mol

---

Mg2Cu6Al5
Space group Pm-3 (No. 200), 39 atoms in the conventional cell
Cell: a = 8.226 Å
Mg ×6 at 0.6790 0.0000 0.5000
Al ×6 at 0.5000 0.0000 0.8344
Al ×8 at 0.2178 0.2178 0.2178
Al ×1 at 0.5000 0.5000 0.5000
Cu ×12 at 0.5000 0.2442 0.3347
Cu ×6 at 0.7733 0.0000 0.0000
Volume 185.6 Å³ per formula unit, formation energy −71 kcal/mol

---

Mg14CuAl
Space group Amm2 (No. 38), 32 atoms in the conventional cell
Cell: a = 10.054 Å, b = 6.284 Å, c = 10.769 Å
Mg ×2 at 0.0000 0.5000 0.6650
Mg ×2 at 0.0000 0.0000 0.6656
Mg ×4 at 0.5000 0.2498 0.9071
Mg ×4 at 0.0000 0.2494 0.9185
Mg ×8 at 0.2685 0.2548 0.0873
Mg ×4 at 0.2510 0.5000 0.8333
Mg ×4 at 0.2554 0.0000 0.8322
Al ×2 at 0.5000 0.5000 0.6678
Cu ×2 at 0.5000 0.0000 0.6749
Volume 340.2 Å³ per formula unit, formation energy 9 kcal/mol

---

Mg3Cu4Al2
Space group P-1 (No. 2), 18 atoms in the conventional cell
Cell: a = 4.999 Å, b = 5.050 Å, c = 12.387 Å, α = 89.38 °, β = 88.86 °, γ = 60.55 °
Mg ×2 at 0.6716 0.6549 0.7136
Mg ×2 at 0.0017 0.0092 0.3678
Mg ×2 at 0.3351 0.3356 0.0397
Al ×1 at 0.5000 0.5000 0.5000
Al ×2 at 0.8296 0.8377 0.1649
Al ×1 at 0.5000 0.0000 0.5000
Cu ×2 at 0.8312 0.3375 0.1658
Cu ×2 at 0.6648 0.6724 0.3332
Cu ×1 at 0.0000 0.0000 0.0000
Cu ×1 at 0.0000 0.5000 0.5000
Cu ×2 at 0.3313 0.8373 0.1663
Volume 136.1 Å³ per formula unit, formation energy −43 kcal/mol

* * *

## Crystal structures (±0.05 eV per atom)

### MgCuAl2
Space group Cmcm (No. 63), 16 atoms in the conventional cell
Cell: a = 4.002 Å, b = 9.216 Å, c = 7.082 Å
Mg ×4 at 0.0000 0.0652 0.7500
Al ×8 at 0.0000 0.3561 0.9447
Cu ×4 at 0.5000 0.2804 0.7500
Volume 65.3 Å³ per formula unit, formation energy -0.71 eV per formula unit

### Mg14CuAl
Space group P-6m2 (No. 187), 16 atoms in the conventional cell
Cell: a = 6.237 Å, c = 10.054 Å
Mg ×3 at 0.6672 0.8336 0.0000
Mg ×3 at 0.6637 0.8318 0.5000
Mg ×6 at 0.8292 0.1708 0.2554
Mg ×2 at 0.3333 0.6667 0.2488
Al ×1 at 0.6667 0.3333 0.0000
Cu ×1 at 0.6667 0.3333 0.5000
Volume 338.8 Å³ per formula unit, formation energy 0.39 eV per formula unit

### Mg6CuAlO8
Space group Amm2 (No. 38), 32 atoms in the conventional cell
Cell: a = 8.461 Å, b = 5.905 Å, c = 5.891 Å
Mg ×2 at 0.5000 0.0000 0.0014
Mg ×2 at 0.5000 0.0000 0.5016
Mg ×8 at 0.2449 0.2491 0.2507
Al ×2 at 0.0000 0.0000 0.9764
Cu ×2 at 0.0000 0.0000 0.4848
O ×4 at 0.2244 0.0000 0.0033
O ×4 at 0.2664 0.0000 0.5019
O ×4 at 0.0000 0.7629 0.7578
O ×4 at 0.5000 0.2497 0.2515
Volume 147.2 Å³ per formula unit, formation energy -44.77 eV per formula unit